## Crystal structures (computed, machine-learned potential, ±0.05 eV/atom)

DyMn12
Space group I4/mmm (No. 139), 26 atoms in the conventional cell
Cell: a = 8.507 Å, c = 4.702 Å
Dy ×2 at 0.0000 0.0000 0.0000; neighbours 20 Mn at 3.03–3.23 Å, 2 Dy at 4.70 Å
Mn ×8 at 0.0000 0.7754 0.5000; neighbours 10 Mn at 2.44–2.70 Å, 2 Dy at 3.03 Å
Mn ×8 at 0.7500 0.2500 0.2500; neighbours 10 Mn at 2.35–2.61 Å, 2 Dy at 3.23 Å
Mn ×8 at 0.0000 0.6373 0.0000; neighbours 13 Mn at 2.34–2.87 Å, 1 Dy at 3.09 Å
Volume 170.1 Å³ per formula unit, formation energy -0.015 eV/atom
Same arrangement of atoms: HoMn12, GdMn12, SmFe12, ThMn12

Dy6Mn23
Space group Fm-3m (No. 225), 116 atoms in the conventional cell
Cell: a = 12.326 Å
Dy ×24 at 0.0000 0.5000 0.2031; neighbours 13 Mn at 3.02–3.66 Å, 4 Dy at 3.54 Å
Mn ×4 at 0.0000 0.5000 0.5000; neighbours 8 Mn at 2.56 Å, 6 Dy at 3.66 Å
Mn ×24 at 0.7500 0.2500 0.5000; neighbours 8 Mn at 2.52–2.71 Å, 4 Dy at 3.14 Å
Mn ×32 at 0.6200 0.1200 0.3800; neighbours 10 Mn at 2.56–2.96 Å, 3 Dy at 3.02 Å
Mn ×32 at 0.8243 0.3243 0.1757; neighbours 9 Mn at 2.52–2.70 Å, 3 Dy at 3.08 Å
Volume 468.1 Å³ per formula unit, formation energy -0.039 eV/atom
Same arrangement of atoms: Gd6Mn23, Dy6Fe23, Dy6Cu23, Y6Fe23

DyMn2
Space group P6_3/mmc (No. 194), 12 atoms in the conventional cell
Cell: a = 5.422 Å, c = 8.590 Å
Dy ×4 at 0.3333 0.6667 0.4380; neighbours 12 Mn at 3.10–3.18 Å, 4 Dy at 3.23–3.31 Å
Mn ×2 at 0.0000 0.0000 0.5000; neighbours 6 Mn at 2.66 Å, 6 Dy at 3.18 Å
Mn ×6 at 0.8332 0.1668 0.2500; neighbours 6 Mn at 2.66–2.71 Å, 6 Dy at 3.10–3.16 Å
Volume 54.7 Å³ per formula unit, formation energy -0.025 eV/atom
Same arrangement of atoms: UOs2, LuMn2, YbOs2, DyTc2

NaSrDyMnO6
Space group F-43m (No. 216), 40 atoms in the conventional cell
Cell: a = 7.925 Å
Na ×4 at 0.2500 0.7500 0.2500; neighbours 12 O at 2.80 Å
Sr ×4 at 0.2500 0.2500 0.2500; neighbours 12 O at 2.80 Å
Dy ×4 at 0.0000 0.5000 0.0000; neighbours 6 O at 2.10 Å
Mn ×4 at 0.0000 0.0000 0.0000; neighbours 6 O at 1.86 Å
O ×24 at 0.2650 0.0000 0.5000; neighbours 1 Mn at 1.86 Å, 1 Dy at 2.10 Å, 2 Na at 2.80 Å, 2 Sr at 2.80 Å
Volume 124.4 Å³ per formula unit, formation energy -2.305 eV/atom
Same arrangement of atoms: CaEuYNbO6, CaEuYSbO6, NaCaSnSbO6, BaSrTbCeO6